Ca4Al2H22CO20 polymorphs (computed, from a machine-learned potential, ±30 kJ/mol)

1) P1, 421.1 Å³ per formula unit, relative energy 0.0 kJ/mol
   Ca: 7 O at 2.33–2.56 Å
   Al: 6 O at 1.89–1.92 Å
   H: 1 O at 0.96–0.99 Å
   C: 3 O at 1.28–1.29 Å
   O: 0 to 2 H at 0.96–0.99 Å, 0 to 1 Al at 1.89–1.92 Å, 0 to 2 Ca at 2.33–2.56 Å, 0 to 1 C at 1.28–1.29 Å

2) P1, 526.2 Å³ per formula unit, relative energy 1054.8 kJ/mol
   Ca: 5 to 7 O at 2.24–2.90 Å
   Al: 4 O at 1.71–1.83 Å
   H: 1 O at 0.96–1.05 Å
   C: 2 O at 1.29–1.36 Å
   O: 0 to 2 H at 0.96–1.05 Å, 0 to 3 Ca at 2.24–2.90 Å, 0 to 1 Al at 1.71–1.83 Å, 0 to 1 C at 1.29–1.36 Å, 0 to 1 O at 1.47 Å


Relaxed crystal structures (±0.03 eV per atom)

### Na27Ca3Al5P24O84
Space group P1 (No. 1), 143 atoms in the conventional cell
Cell: a = 9.238 Å, b = 14.918 Å, c = 14.920 Å, α = 115.86 °, β = 101.89 °, γ = 101.90 °
Na: neighbours 6 to 7 O at 2.19–2.97 Å
Ca: neighbours 7 O at 2.29–2.67 Å
Al: neighbours 6 O at 1.85–1.92 Å
P: neighbours 4 O at 1.49–1.64 Å
O: neighbours 1 to 2 P at 1.49–1.64 Å, 1 to 4 Na at 2.19–2.97 Å, 0 to 1 Al at 1.85–1.92 Å, 0 to 2 Ca at 2.29–2.67 Å
Volume 1705.2 Å³ per formula unit, formation energy -389.74 eV per formula unit

### Na4CaAlP3O12
Space group R3c (No. 161), 126 atoms in the conventional cell
Cell: a = 9.050 Å, c = 20.819 Å
Na ×18 at 0.6418 0.0047 0.2484; neighbours 7 O at 2.30–2.83 Å
Na ×6 at 0.3333 0.6667 0.1626; neighbours 6 O at 2.34–2.47 Å
Ca ×6 at 0.3333 0.6667 0.0152; neighbours 6 O at 2.14–2.26 Å
Al ×6 at 0.3333 0.6667 0.3122; neighbours 6 O at 1.98 Å
P ×18 at 0.2905 0.9791 0.2505; neighbours 4 O at 1.50–1.57 Å
O ×18 at 0.5480 0.6525 0.9803; neighbours 1 P at 1.50 Å, 1 Ca at 2.14 Å, 1 Na at 2.30 Å
O ×18 at 0.1298 0.6348 0.3605; neighbours 1 P at 1.57 Å, 1 Al at 1.99 Å, 2 Na at 2.64–2.83 Å
O ×18 at 0.3309 0.4670 0.0811; neighbours 1 P at 1.52 Å, 1 Ca at 2.26 Å, 3 Na at 2.37–2.65 Å
O ×18 at 0.3022 0.8131 0.2492; neighbours 1 P at 1.56 Å, 1 Al at 1.98 Å, 3 Na at 2.34–2.67 Å
Volume 246.1 Å³ per formula unit, formation energy -57.81 eV per formula unit
Same arrangement of atoms: Na4MgYP3O12, Na4YTaSi3O12, Na4InNbSi3O12, Na4ScNbSi3O12

### Na3CaAlP2SO12
Space group Cc (No. 9), 80 atoms in the conventional cell
Cell: a = 14.799 Å, b = 8.520 Å, c = 9.237 Å, β = 124.83 °
Na ×4 at 0.3341 0.4693 0.9207; neighbours 8 O at 2.24–3.04 Å
Na ×4 at 0.1645 0.8975 0.6010; neighbours 7 O at 2.25–2.94 Å
Na ×4 at 0.2863 0.1910 0.5601; neighbours 6 O at 2.39–2.71 Å
Ca ×4 at 0.4167 0.2175 0.3527; neighbours 7 O at 2.20–3.10 Å
Al ×4 at 0.0808 0.2314 0.6131; neighbours 5 O at 1.85–1.91 Å
P ×4 at 0.0123 0.0632 0.2633; neighbours 4 O at 1.51–1.56 Å
P ×4 at 0.3250 0.1406 0.9334; neighbours 4 O at 1.50–1.56 Å
S ×4 at 0.1570 0.5504 0.5434; neighbours 4 O at 1.44–1.50 Å
O ×4 at 0.9403 0.9615 0.2919; neighbours 1 P at 1.51 Å, 1 Ca at 2.23 Å, 3 Na at 2.52–2.94 Å
O ×4 at 0.0849 0.6638 0.4010; neighbours 1 S at 1.48 Å, 1 Ca at 2.31 Å, 1 Na at 2.51 Å
O ×4 at 0.8070 0.6261 0.0774; neighbours 1 P at 1.50 Å, 1 Ca at 2.23 Å, 2 Na at 2.25–2.71 Å
O ×4 at 0.5784 0.5410 0.7159; neighbours 1 P at 1.56 Å, 1 Al at 1.89 Å, 2 Na at 2.41–3.04 Å
O ×4 at 0.4315 0.7630 0.5009; neighbours 1 P at 1.56 Å, 1 Al at 1.85 Å, 1 Na at 2.31 Å
O ×4 at 0.2198 0.5440 0.0010; neighbours 1 S at 1.44 Å, 2 Na at 2.29–2.40 Å
O ×4 at 0.4469 0.3178 0.6153; neighbours 1 P at 1.52 Å, 1 Ca at 2.36 Å, 2 Na at 2.39–2.43 Å
O ×4 at 0.3251 0.0214 0.3675; neighbours 1 P at 1.51 Å, 1 Ca at 2.20 Å, 2 Na at 2.35–2.60 Å
O ×4 at 0.2273 0.3578 0.2067; neighbours 1 S at 1.48 Å, 2 Na at 2.24–2.35 Å, 1 Ca at 2.60 Å
O ×4 at 0.0962 0.1454 0.4436; neighbours 1 P at 1.56 Å, 1 Al at 1.86 Å, 2 Na at 2.40–2.43 Å
O ×4 at 0.0829 0.4485 0.5645; neighbours 1 S at 1.50 Å, 1 Al at 1.91 Å, 1 Ca at 3.10 Å
O ×4 at 0.2328 0.2413 0.7765; neighbours 1 P at 1.56 Å, 1 Al at 1.86 Å, 2 Na at 2.35–2.57 Å
Volume 239.0 Å³ per formula unit, formation energy -52.64 eV per formula unit

### Na5Ca2Al2P3S3O24
Space group P1 (No. 1), 117 atoms in the conventional cell
Cell: a = 8.642 Å, b = 8.762 Å, c = 22.367 Å, α = 87.55 °, β = 81.45 °, γ = 61.44 °
Na: neighbours 5 to 8 O at 2.19–3.02 Å
Ca: neighbours 6 to 8 O at 2.21–3.11 Å
Al: neighbours 4 to 5 O at 1.72–1.97 Å
P: neighbours 4 O at 1.50–1.60 Å
S: neighbours 4 O at 1.42–1.56 Å
O: neighbours 0 to 1 P at 1.50–1.60 Å, 0 to 2 Ca at 2.21–3.11 Å, 0 to 3 Na at 2.19–3.02 Å, 0 to 1 S at 1.42–1.56 Å, 0 to 1 Al at 1.72–1.97 Å
Volume 490.1 Å³ per formula unit, formation energy -98.54 eV per formula unit


CaAl2Si4O15 polymorphs (±7 meV/atom)

1) P-1, 333.7 Å³ per formula unit, energy above the lowest 1 meV/atom; a = 7.360 Å, b = 9.837 Å, c = 9.840 Å, α = 83.5 °, β = 75.6 °, γ = 75.6 °
   Ca: 6 O at 2.27–2.82 Å
   Al: 4 O at 1.71–1.79 Å
   Si: 4 O at 1.58–1.64 Å
   O: 0 to 2 Si at 1.58–1.64 Å, 0 to 1 Al at 1.71–1.79 Å, 0 to 1 Ca at 2.27–2.82 Å, 0 to 2 O at 1.27 Å

2) P-1, 335.6 Å³ per formula unit, energy above the lowest 0 meV/atom; a = 7.352 Å, b = 9.863 Å, c = 9.873 Å, α = 83.6 °, β = 75.9 °, γ = 75.5 °
   Ca: 6 O at 2.27–2.83 Å
   Al: 4 O at 1.71–1.79 Å
   Si: 4 O at 1.58–1.64 Å
   O: 0 to 2 Si at 1.58–1.64 Å, 0 to 1 Al at 1.71–1.79 Å, 0 to 1 Ca at 2.27–2.83 Å, 0 to 2 O at 1.27 Å


Ca2Al2SiO7 polymorphs (±8 kJ/mol)

a) P2_1, 147.9 Å³ per formula unit, relative energy 0.0 kJ/mol; a = 5.033 Å, b = 7.653 Å, c = 7.679 Å, β = 90.7 °
   Ca: 8 O at 2.37–3.10 Å
   Al: 4 O at 1.71–1.77 Å
   Si: 4 O at 1.59–1.64 Å
   O: 0 to 1 Si at 1.59–1.64 Å, 0 to 2 Al at 1.71–1.77 Å, 2 to 3 Ca at 2.37–3.10 Å
b) P2_12_12_1, 160.2 Å³ per formula unit, relative energy 181.6 kJ/mol; a = 6.153 Å, b = 7.387 Å, c = 14.100 Å
   Ca: 7 O at 2.28–3.03 Å
   Al: 4 O at 1.69–1.83 Å
   Si: 4 O at 1.60–1.67 Å
   O: 0 to 1 Si at 1.60–1.67 Å, 0 to 2 Al at 1.69–1.83 Å, 0 to 3 Ca at 2.28–3.03 Å
c) P-42_1m, 147.0 Å³ per formula unit, relative energy 27.7 kJ/mol; a = 7.584 Å, c = 5.112 Å
   Ca: 8 O at 2.38–2.94 Å
   Al: 4 O at 1.71–1.78 Å
   Si: 4 O at 1.63 Å
   O: 1 to 2 Al at 1.71–1.78 Å, 2 to 3 Ca at 2.38–2.94 Å, 0 to 1 Si at 1.63 Å
d) P2_12_12_1, 151.5 Å³ per formula unit, relative energy 222.5 kJ/mol; a = 5.762 Å, b = 7.659 Å, c = 13.731 Å
   Ca: 6 to 7 O at 2.25–3.07 Å
   Al: 4 O at 1.73–1.87 Å
   Si: 4 O at 1.61–1.66 Å
   O: 0 to 1 Si at 1.61–1.66 Å, 0 to 2 Al at 1.73–1.87 Å, 1 to 3 Ca at 2.25–3.07 Å


CaAl2Si3O13 polymorphs (±12 kJ/mol)

1) Cc, 269.8 Å³ per formula unit, relative energy 77.1 kJ/mol; a = 6.569 Å, b = 18.313 Å, c = 9.390 Å, β = 107.2 °
   Ca: 6 O at 2.33–2.63 Å
   Al: 4 O at 1.72–1.77 Å
   Si: 4 O at 1.58–1.65 Å
   O: 0 to 2 Si at 1.58–1.65 Å, 0 to 1 Al at 1.72–1.77 Å, 0 to 1 Ca at 2.33–2.63 Å, 0 to 1 O at 1.20 Å
2) Cc, 272.7 Å³ per formula unit, relative energy 536.3 kJ/mol; a = 6.558 Å, b = 18.212 Å, c = 9.585 Å, β = 107.7 °
   Ca: 7 O at 2.35–2.68 Å
   Al: 4 O at 1.71–1.78 Å
   Si: 4 O at 1.58–1.64 Å
   O: 0 to 2 Si at 1.58–1.64 Å, 0 to 1 Al at 1.71–1.78 Å, 0 to 1 Ca at 2.35–2.68 Å
3) Cc, 270.5 Å³ per formula unit, relative energy 0.0 kJ/mol; a = 6.584 Å, b = 18.346 Å, c = 9.320 Å, β = 106.0 °
   Ca: 6 O at 2.20–2.98 Å
   Al: 4 O at 1.73–1.80 Å
   Si: 4 O at 1.56–1.70 Å
   O: 0 to 2 Si at 1.56–1.70 Å, 0 to 1 Al at 1.73–1.80 Å, 0 to 1 Ca at 2.20–2.98 Å, 0 to 1 O at 1.21–1.47 Å


Ca3Al2O6 polymorphs (±1.7 kcal/mol)

A) P1, 149.0 Å³ per formula unit, relative energy 16.3 kcal/mol
   Ca: 6 to 7 O at 2.19–3.13 Å
   Al: 4 O at 1.71–1.79 Å
   O: 1 to 2 Al at 1.71–1.79 Å, 2 to 4 Ca at 2.19–3.13 Å
B) Pa-3, 146.9 Å³ per formula unit, relative energy 0.0 kcal/mol
   O: 1 to 2 Al at 1.73–1.77 Å, 2 to 4 Ca at 2.26–3.03 Å
   Al: 4 O at 1.73–1.77 Å
   Ca: 6 to 8 O at 2.26–3.03 Å